## Relaxed crystal structures (calculated, ±5 kJ/mol per atom)

### KCd13
Space group Fm-3c (No. 226), 112 atoms in the conventional cell
Cell: a = 13.721 Å
K ×8; neighbours 24 Cd at 3.98 Å
Cd ×96; neighbours 10 Cd at 2.85–3.32 Å, 2 K at 3.98 Å
Cd ×8; neighbours 12 Cd at 2.98 Å
Volume 322.9 Å³ per formula unit, formation energy -76 kJ/mol
Same arrangement of atoms: CsCd13, RbCd13, BaZn13, BaCu13

---

### Zn4Sn5Te3O18
Space group P1 (No. 1), 60 atoms in the conventional cell
Cell: a = 9.141 Å, b = 9.181 Å, c = 10.959 Å, α = 90.35 °, β = 92.06 °, γ = 118.42 °
Zn ×1; neighbours 4 O at 1.94–2.02 Å
Zn ×1; neighbours 5 O at 1.96–2.29 Å
Zn ×1; neighbours 4 O at 1.92–2.05 Å
Zn ×1; neighbours 5 O at 1.99–2.16 Å
Zn ×1; neighbours 5 O at 2.03–2.19 Å
Zn ×1; neighbours 4 O at 1.91–2.15 Å
Zn ×1; neighbours 4 O at 1.93–2.06 Å
Zn ×1; neighbours 5 O at 2.02–2.21 Å
Sn ×1; neighbours 6 O at 2.01–2.18 Å
Sn ×1; neighbours 6 O at 1.95–2.25 Å
Sn ×1; neighbours 4 O at 2.17–2.34 Å
Sn ×1; neighbours 4 O at 2.12–2.37 Å
Sn ×1; neighbours 4 O at 2.18–2.32 Å
Sn ×1; neighbours 6 O at 1.95–2.24 Å
Sn ×1; neighbours 5 O at 1.97–2.16 Å
Sn ×1; neighbours 5 O at 2.11–2.87 Å
Sn ×1; neighbours 6 O at 1.96–2.38 Å
Sn ×1; neighbours 7 O at 2.07–2.35 Å
Te ×1; neighbours 5 O at 1.90–2.24 Å
Te ×1; neighbours 5 O at 1.94–2.22 Å
Te ×1; neighbours 5 O at 1.95–2.41 Å
Te ×1; neighbours 4 O at 1.89–2.11 Å
Te ×1; neighbours 4 O at 1.90–2.16 Å
Te ×1; neighbours 4 O at 1.89–2.23 Å
O ×1; neighbours 2 Zn at 2.05–2.15 Å, 1 Sn at 2.11 Å, 1 Te at 2.24 Å
O ×1; neighbours 2 Sn at 2.08–2.22 Å, 1 Te at 2.10 Å
O ×1; neighbours 2 Sn at 1.97–2.18 Å, 1 Zn at 2.04 Å
O ×1; neighbours 2 Sn at 1.96–1.99 Å
O ×1; neighbours 2 Sn at 2.10–2.28 Å, 1 Te at 2.14 Å
O ×1; neighbours 2 Sn at 1.95–1.99 Å
O ×1; neighbours 1 Te at 2.01 Å, 2 Zn at 2.04–2.12 Å, 1 Sn at 2.22 Å
O ×1; neighbours 2 Zn at 1.98–2.05 Å, 1 Sn at 2.08 Å, 1 Te at 2.41 Å
O ×1; neighbours 1 Te at 1.95 Å, 2 Zn at 1.99–2.15 Å, 1 Sn at 2.35 Å
O ×1; neighbours 1 Zn at 1.94 Å, 1 Sn at 2.05 Å, 1 Te at 2.16 Å
O ×1; neighbours 1 Zn at 1.96 Å, 1 Sn at 2.06 Å, 1 Te at 2.11 Å
O ×1; neighbours 1 Zn at 1.93 Å, 1 Sn at 2.07 Å, 1 Te at 2.11 Å
O ×1; neighbours 2 Sn at 2.11–2.14 Å, 1 Te at 2.12 Å
O ×1; neighbours 1 Te at 1.90 Å, 2 Sn at 2.15–2.32 Å
O ×1; neighbours 1 Te at 1.96 Å, 1 Zn at 1.99 Å, 1 Sn at 2.11 Å
O ×1; neighbours 1 Te at 2.01 Å, 2 Zn at 2.02–2.29 Å, 1 Sn at 2.26 Å
O ×1; neighbours 1 Te at 1.92 Å, 1 Zn at 2.02 Å, 1 Sn at 2.38 Å
O ×1; neighbours 1 Te at 1.89 Å, 3 Sn at 2.16–2.87 Å
O ×1; neighbours 2 Sn at 1.98–2.17 Å, 1 Zn at 2.05 Å
O ×1; neighbours 1 Te at 1.94 Å, 1 Zn at 2.07 Å, 1 Sn at 2.23 Å
O ×1; neighbours 2 Zn at 2.00–2.02 Å, 1 Sn at 2.02 Å
O ×1; neighbours 1 Te at 1.90 Å, 2 Sn at 2.08–2.37 Å
O ×1; neighbours 2 Zn at 2.06–2.21 Å, 1 Te at 2.06 Å, 1 Sn at 2.20 Å
O ×1; neighbours 2 Zn at 2.03–2.16 Å, 1 Te at 2.14 Å, 1 Sn at 2.21 Å
O ×1; neighbours 2 Sn at 1.96–2.12 Å, 1 Zn at 2.19 Å
O ×1; neighbours 1 Te at 1.96 Å, 2 Sn at 2.07–2.24 Å
O ×1; neighbours 1 Zn at 1.91 Å, 1 Sn at 2.01 Å, 1 Te at 2.23 Å
O ×1; neighbours 2 Zn at 2.03–2.09 Å, 1 Te at 2.04 Å, 1 Sn at 2.24 Å
O ×1; neighbours 1 Te at 2.08 Å, 2 Sn at 2.17–2.25 Å
O ×1; neighbours 1 Te at 1.89 Å, 2 Sn at 2.06–2.40 Å
O ×1; neighbours 2 Zn at 1.97 Å, 1 Sn at 2.05 Å
O ×1; neighbours 1 Te at 1.94 Å, 2 Sn at 2.18–2.24 Å
O ×1; neighbours 2 Zn at 1.97–2.17 Å, 1 Sn at 2.16 Å, 1 Te at 2.22 Å
O ×1; neighbours 1 Zn at 1.92 Å, 1 Sn at 2.07 Å, 1 Te at 2.11 Å
O ×1; neighbours 2 Sn at 1.95–2.11 Å, 1 Zn at 2.10 Å
O ×1; neighbours 2 Zn at 1.99–2.02 Å, 1 Sn at 2.04 Å
Volume 404.0 Å³ per formula unit, formation energy -4242 kJ/mol

---

### C15BrCl6
Space group P-1 (No. 2), 88 atoms in the conventional cell
Cell: a = 12.047 Å, b = 12.310 Å, c = 12.414 Å, α = 60.49 °, β = 63.05 °, γ = 84.15 °
C ×2; neighbours 3 C at 1.34–1.51 Å
C ×2; neighbours 3 C at 1.33–1.51 Å
C ×2; neighbours 3 C at 1.49–1.51 Å, 1 Cl at 1.80 Å
C ×2; neighbours 3 C at 1.33–1.52 Å
C ×2; neighbours 3 C at 1.49–1.52 Å, 1 Cl at 1.80 Å
C ×2; neighbours 3 C at 1.33–1.51 Å
C ×2; neighbours 3 C at 1.34–1.51 Å
C ×2; neighbours 3 C at 1.49–1.51 Å, 1 Cl at 1.79 Å
C ×2; neighbours 3 C at 1.33–1.52 Å
C ×2; neighbours 3 C at 1.33–1.52 Å
C ×2; neighbours 3 C at 1.49–1.51 Å, 1 Cl at 1.80 Å
C ×2; neighbours 3 C at 1.49–1.51 Å, 1 Cl at 1.80 Å
C ×2; neighbours 3 C at 1.49–1.51 Å, 1 Cl at 1.80 Å
C ×2; neighbours 3 C at 1.49–1.52 Å, 1 Cl at 1.80 Å
C ×2; neighbours 3 C at 1.33–1.51 Å
C ×2; neighbours 3 C at 1.33–1.51 Å
C ×2; neighbours 3 C at 1.34–1.51 Å
C ×2; neighbours 3 C at 1.33–1.51 Å
C ×2; neighbours 3 C at 1.34–1.51 Å
C ×2; neighbours 3 C at 1.49–1.52 Å, 1 Cl at 1.80 Å
C ×2; neighbours 3 C at 1.34–1.51 Å
C ×2; neighbours 3 C at 1.34–1.51 Å
C ×2; neighbours 3 C at 1.49–1.52 Å, 1 Cl at 1.80 Å
C ×2; neighbours 3 C at 1.49–1.51 Å, 1 Cl at 1.80 Å
C ×2; neighbours 3 C at 1.34–1.51 Å
C ×2; neighbours 3 C at 1.33–1.51 Å
C ×2; neighbours 3 C at 1.49–1.52 Å, 1 Cl at 1.79 Å
C ×2; neighbours 3 C at 1.34–1.51 Å
C ×2; neighbours 3 C at 1.33–1.52 Å
C ×2; neighbours 3 C at 1.49–1.52 Å, 1 Cl at 1.80 Å
Br ×2; neighbours 1 Br at 2.29 Å
Br ×2; neighbours 1 Br at 2.29 Å
Cl ×2; neighbours 1 C at 1.80 Å
Cl ×2; neighbours 1 C at 1.80 Å
Cl ×2; neighbours 1 C at 1.79 Å
Cl ×2; neighbours 1 C at 1.80 Å
Cl ×2; neighbours 1 C at 1.80 Å
Cl ×2; neighbours 1 C at 1.79 Å
Cl ×2; neighbours 1 C at 1.80 Å
Cl ×2; neighbours 1 C at 1.80 Å
Cl ×2; neighbours 1 C at 1.80 Å
Cl ×2; neighbours 1 C at 1.80 Å
Cl ×2; neighbours 1 C at 1.80 Å
Cl ×2; neighbours 1 C at 1.80 Å
Volume 352.7 Å³ per formula unit, formation energy 265 kJ/mol

---

### GdSI
Space group Pmmn (No. 59), 6 atoms in the conventional cell
Cell: a = 4.207 Å, b = 5.366 Å, c = 9.192 Å
Gd ×2; neighbours 4 S at 2.73–2.76 Å, 2 I at 3.05 Å
S ×2; neighbours 4 Gd at 2.73–2.76 Å
I ×2; neighbours 2 Gd at 3.05 Å
Volume 103.8 Å³ per formula unit, formation energy -585 kJ/mol

---

### Li6Ni3TiP6O24
Space group P1 (No. 1), 40 atoms in the conventional cell
Cell: a = 8.110 Å, b = 8.248 Å, c = 8.594 Å, α = 116.89 °, β = 90.21 °, γ = 119.17 °
Li ×1; neighbours 4 O at 1.86–2.08 Å
Li ×1; neighbours 4 O at 1.89–1.99 Å
Li ×1; neighbours 3 O at 1.96–2.09 Å
Li ×1; neighbours 4 O at 1.91–2.06 Å
Li ×1; neighbours 4 O at 1.90–2.05 Å
Li ×1; neighbours 4 O at 1.95–2.03 Å
Ti ×1; neighbours 6 O at 1.85–2.03 Å
Ni ×1; neighbours 6 O at 1.82–2.09 Å
Ni ×1; neighbours 6 O at 1.86–2.21 Å
Ni ×1; neighbours 6 O at 2.01–2.12 Å
P ×1; neighbours 4 O at 1.52–1.54 Å
P ×1; neighbours 4 O at 1.50–1.59 Å
P ×1; neighbours 4 O at 1.52–1.54 Å
P ×1; neighbours 4 O at 1.51–1.56 Å
P ×1; neighbours 4 O at 1.50–1.56 Å
P ×1; neighbours 4 O at 1.48–1.59 Å
O ×1; neighbours 1 P at 1.59 Å, 1 Ni at 1.87 Å, 2 Li at 2.06–2.08 Å
O ×1; neighbours 1 P at 1.56 Å, 1 Ni at 1.86 Å, 1 Li at 1.99 Å
O ×1; neighbours 1 P at 1.52 Å, 1 Ni at 1.86 Å
O ×1; neighbours 1 P at 1.56 Å, 2 Li at 1.92–2.04 Å, 1 Ni at 2.04 Å
O ×1; neighbours 1 P at 1.53 Å, 2 Li at 1.94–1.96 Å, 1 Ni at 2.21 Å
O ×1; neighbours 1 P at 1.54 Å, 1 Ti at 1.87 Å
O ×1; neighbours 1 P at 1.50 Å, 1 Li at 1.86 Å, 1 Ni at 2.09 Å
O ×1; neighbours 1 P at 1.59 Å, 1 Ni at 1.92 Å, 2 Li at 1.99–2.09 Å
O ×1; neighbours 1 P at 1.54 Å, 1 Ni at 1.89 Å, 1 Li at 2.04 Å
O ×1; neighbours 1 P at 1.53 Å, 1 Ni at 1.82 Å
O ×1; neighbours 1 P at 1.55 Å, 1 Li at 1.95 Å, 1 Ti at 2.03 Å
O ×1; neighbours 1 P at 1.50 Å, 1 Ni at 1.84 Å
O ×1; neighbours 1 P at 1.54 Å, 1 Ti at 1.85 Å
O ×1; neighbours 1 P at 1.53 Å, 1 Li at 1.89 Å, 1 Ni at 1.95 Å
O ×1; neighbours 1 P at 1.52 Å, 1 Ti at 1.88 Å
O ×1; neighbours 1 P at 1.51 Å, 1 Li at 1.90 Å, 1 Ni at 2.06 Å
O ×1; neighbours 1 P at 1.52 Å, 1 Li at 1.97 Å, 1 Ni at 2.12 Å
O ×1; neighbours 1 P at 1.55 Å, 1 Li at 1.96 Å, 1 Ti at 2.01 Å
O ×1; neighbours 1 P at 1.48 Å, 1 Ni at 1.97 Å
O ×1; neighbours 1 P at 1.52 Å, 1 Li at 1.95 Å, 1 Ni at 2.05 Å
O ×1; neighbours 1 P at 1.51 Å, 1 Li at 1.91 Å, 1 Ni at 2.01 Å
O ×1; neighbours 1 P at 1.56 Å, 1 Li at 1.98 Å, 1 Ti at 2.02 Å
O ×1; neighbours 1 P at 1.53 Å, 2 Li at 1.97–2.05 Å, 1 Ni at 2.07 Å
O ×1; neighbours 1 P at 1.54 Å, 2 Li at 1.92–2.03 Å, 1 Ni at 2.09 Å
Volume 428.7 Å³ per formula unit, formation energy -9126 kJ/mol

---

### LaAlO3
Space group Imma (No. 74), 20 atoms in the conventional cell
Cell: a = 5.333 Å, b = 7.533 Å, c = 5.351 Å
La ×4; neighbours 12 O at 2.50–2.85 Å
Al ×4; neighbours 6 O at 1.89 Å
O ×8; neighbours 2 Al at 1.89 Å, 4 La at 2.57–2.76 Å
O ×4; neighbours 2 Al at 1.89 Å, 4 La at 2.50–2.85 Å
Volume 53.7 Å³ per formula unit, formation energy -1806 kJ/mol